## Relaxed crystal structures (calculated, from a machine-learned potential, ±0.03 eV/atom)

Mn12O7F17
Space group P1 (No. 1), 36 atoms in the conventional cell
Cell: a = 4.753 Å, b = 5.735 Å, c = 15.271 Å, α = 87.05 °, β = 88.34 °, γ = 88.36 °
Mn ×1 at 0.9600 0.2016 0.5848; neighbours 2 O at 1.85–1.87 Å, 4 F at 2.01–2.20 Å
Mn ×1 at 0.0137 0.8396 0.7540; neighbours 4 F at 2.06–2.12 Å, 2 O at 2.14–2.34 Å
Mn ×1 at 0.0299 0.1640 0.9239; neighbours 4 F at 2.03–2.43 Å, 2 O at 2.04–2.07 Å
Mn ×1 at 0.9858 0.1486 0.2526; neighbours 5 F at 2.05–2.20 Å, 1 O at 2.23 Å
Mn ×1 at 0.9418 0.7893 0.4134; neighbours 4 F at 1.99–2.11 Å, 1 O at 2.00 Å
Mn ×1 at 0.9667 0.8452 0.0902; neighbours 2 O at 1.85 Å, 4 F at 1.98–2.20 Å
Mn ×1 at 0.5165 0.3626 0.4211; neighbours 2 O at 1.86–1.90 Å, 4 F at 1.93–2.13 Å
Mn ×1 at 0.5135 0.3143 0.0741; neighbours 2 O at 1.82–1.87 Å, 4 F at 1.93–2.32 Å
Mn ×1 at 0.5130 0.3533 0.7489; neighbours 2 O at 1.86–1.92 Å, 4 F at 1.98–2.09 Å
Mn ×1 at 0.4945 0.6267 0.9132; neighbours 2 O at 1.85–1.88 Å, 4 F at 1.94–2.19 Å
Mn ×1 at 0.4996 0.6902 0.5832; neighbours 5 F at 2.03–2.13 Å, 1 O at 2.15 Å
Mn ×1 at 0.5110 0.6483 0.2481; neighbours 2 O at 1.86 Å, 4 F at 2.04–2.16 Å
O ×1 at 0.7547 0.1518 0.6886; neighbours 3 Mn at 1.85–2.34 Å
O ×1 at 0.7749 0.0932 0.0335; neighbours 3 Mn at 1.86–2.07 Å
O ×1 at 0.7671 0.8544 0.1955; neighbours 3 Mn at 1.85–2.23 Å
O ×1 at 0.7344 0.4168 0.5199; neighbours 3 Mn at 1.87–2.15 Å
O ×1 at 0.7212 0.5677 0.3469; neighbours 3 Mn at 1.86–2.00 Å
O ×1 at 0.3204 0.3731 0.9738; neighbours 3 Mn at 1.82–2.04 Å
O ×1 at 0.3057 0.5879 0.8112; neighbours 3 Mn at 1.85–2.14 Å
F ×1 at 0.7351 0.0912 0.3627; neighbours 3 Mn at 2.05–2.09 Å
F ×1 at 0.7517 0.8622 0.8660; neighbours 3 Mn at 1.94–2.43 Å
F ×1 at 0.7727 0.9218 0.5255; neighbours 3 Mn at 2.03–2.11 Å
F ×1 at 0.7663 0.3689 0.8492; neighbours 3 Mn at 1.98–2.19 Å
F ×1 at 0.7393 0.6322 0.6929; neighbours 3 Mn at 2.06–2.09 Å
F ×1 at 0.7081 0.3611 0.1807; neighbours 3 Mn at 1.93–2.16 Å
F ×1 at 0.7340 0.6067 0.0183; neighbours 3 Mn at 1.99–2.15 Å
F ×1 at 0.2616 0.4181 0.6475; neighbours 3 Mn at 2.00–2.20 Å
F ×1 at 0.2805 0.6504 0.4712; neighbours 3 Mn at 1.99–2.13 Å
F ×1 at 0.2677 0.6148 0.1417; neighbours 3 Mn at 2.04–2.32 Å
F ×1 at 0.2775 0.3876 0.3094; neighbours 3 Mn at 2.06–2.20 Å
F ×1 at 0.2575 0.0990 0.8074; neighbours 3 Mn at 2.07–2.12 Å
F ×1 at 0.2326 0.1775 0.4821; neighbours 2 Mn at 1.93–2.01 Å
F ×1 at 0.2085 0.9361 0.6326; neighbours 3 Mn at 2.02–2.10 Å
F ×1 at 0.2201 0.8565 0.9850; neighbours 3 Mn at 1.98–2.15 Å
F ×1 at 0.2328 0.1110 0.1414; neighbours 3 Mn at 2.02–2.20 Å
F ×1 at 0.2297 0.8761 0.3095; neighbours 3 Mn at 2.08–2.11 Å
Volume 415.4 Å³ per formula unit, formation energy -2.548 eV/atom

Mn3O4F2
Space group P-1 (No. 2), 18 atoms in the conventional cell
Cell: a = 4.573 Å, b = 5.473 Å, c = 7.436 Å, α = 84.80 °, β = 88.70 °, γ = 88.49 °
Mn ×1 at 0.5000 0.5000 0.0000; neighbours 4 O at 1.95–1.98 Å, 2 F at 2.03 Å
Mn ×2 at 0.5370 0.8420 0.6554; neighbours 4 O at 1.84–2.06 Å, 2 F at 1.90–2.21 Å, 1 Mn at 2.78 Å
Mn ×2 at 0.0070 0.3295 0.6871; neighbours 4 O at 1.79–1.94 Å, 2 F at 1.99–2.02 Å, 1 Mn at 2.81 Å
Mn ×1 at 0.0000 0.0000 0.0000; neighbours 4 O at 1.87–1.97 Å, 2 F at 2.01 Å, 2 Mn at 2.81 Å
O ×2 at 0.8147 0.0635 0.7779; neighbours 3 Mn at 1.79–2.06 Å
O ×2 at 0.8055 0.6974 0.0984; neighbours 3 Mn at 1.82–1.98 Å
O ×2 at 0.7092 0.5426 0.7684; neighbours 3 Mn at 1.89–1.95 Å
O ×2 at 0.6999 0.8715 0.4267; neighbours 3 Mn at 1.84–1.94 Å
F ×2 at 0.8142 0.3766 0.4440; neighbours 3 Mn at 1.99–2.21 Å
F ×2 at 0.6868 0.1905 0.1251; neighbours 3 Mn at 1.90–2.03 Å
Volume 92.6 Å³ per formula unit, formation energy -2.126 eV/atom

Mn6OF11
Space group P2_1 (No. 4), 36 atoms in the conventional cell
Cell: a = 5.740 Å, b = 4.867 Å, c = 15.910 Å, β = 90.48 °
Mn ×2 at 0.4058 0.5083 0.2434; neighbours 5 F at 2.07–2.19 Å, 1 O at 2.09 Å
Mn ×2 at 0.0949 0.5290 0.0825; neighbours 1 O at 1.78 Å, 5 F at 1.98–2.11 Å
Mn ×2 at 0.4550 0.4881 0.9141; neighbours 1 O at 2.02 Å, 5 F at 2.07–2.52 Å
Mn ×2 at 0.4236 0.4946 0.5859; neighbours 6 F at 2.07–2.16 Å
Mn ×2 at 0.0793 0.4899 0.4164; neighbours 6 F at 2.07–2.15 Å
Mn ×2 at 0.0842 0.4894 0.7546; neighbours 6 F at 2.06–2.15 Å
O ×2 at 0.3095 0.7288 0.1357; neighbours 3 Mn at 1.78–2.09 Å
F ×2 at 0.3561 0.7225 0.4747; neighbours 3 Mn at 2.07–2.15 Å
F ×2 at 0.3726 0.7140 0.8078; neighbours 3 Mn at 2.07–2.15 Å
F ×2 at 0.1210 0.7656 0.9719; neighbours 3 Mn at 1.98–2.52 Å
F ×2 at 0.1379 0.7287 0.3088; neighbours 3 Mn at 2.06–2.15 Å
F ×2 at 0.1441 0.7177 0.6428; neighbours 3 Mn at 2.07–2.14 Å
F ×2 at 0.6446 0.8034 0.9728; neighbours 3 Mn at 2.06–2.10 Å
F ×2 at 0.8379 0.7540 0.1340; neighbours 3 Mn at 2.02–2.17 Å
F ×2 at 0.6412 0.7618 0.3044; neighbours 3 Mn at 2.07–2.15 Å
F ×2 at 0.8524 0.7614 0.4737; neighbours 3 Mn at 2.07–2.16 Å
F ×2 at 0.6468 0.7683 0.6452; neighbours 3 Mn at 2.07–2.15 Å
F ×2 at 0.8799 0.7743 0.8146; neighbours 3 Mn at 2.06–2.19 Å
Volume 222.2 Å³ per formula unit, formation energy -2.852 eV/atom

Mn2OF3
Space group C2/m (No. 12), 24 atoms in the conventional cell
Cell: a = 10.612 Å, b = 5.992 Å, c = 4.701 Å, β = 91.76 °
Mn ×4 at 0.7500 0.7500 0.5000; neighbours 2 O at 1.86 Å, 4 F at 2.02–2.12 Å
Mn ×2 at 0.5000 0.0000 0.5000; neighbours 2 O at 2.06 Å, 4 F at 2.16 Å
Mn ×2 at 0.5000 0.5000 0.0000; neighbours 6 F at 2.10–2.12 Å
O ×4 at 0.6813 0.0000 0.6703; neighbours 3 Mn at 1.86–2.06 Å
F ×8 at 0.5901 0.2567 0.2569; neighbours 3 Mn at 2.02–2.16 Å
F ×4 at 0.8404 0.0000 0.2619; neighbours 3 Mn at 2.12 Å
Volume 74.7 Å³ per formula unit, formation energy -2.602 eV/atom